Crystal structures (computed, ±0.03 eV per atom)

### SrPrMnZrO6
Space group P1 (No. 1), 10 atoms in the conventional cell
Cell: a = 5.525 Å, b = 5.573 Å, c = 5.651 Å, α = 118.16 °, β = 119.10 °, γ = 90.16 °
Sr ×1 at 0.7502 0.2351 0.4930; neighbours 12 O at 2.43–3.25 Å
Pr ×1 at 0.2674 0.7719 0.5089; neighbours 12 O at 2.28–3.35 Å
Zr ×1 at 0.5029 0.5002 0.0025; neighbours 6 O at 2.03–2.10 Å
Mn ×1 at 0.9999 0.9949 0.9960; neighbours 6 O at 1.91–2.27 Å
O ×1 at 0.7070 0.1879 0.9095; neighbours 1 Mn at 1.94 Å, 1 Zr at 2.07 Å, 2 Pr at 2.46–3.31 Å, 2 Sr at 2.61–3.07 Å
O ×1 at 0.2826 0.8011 0.0919; neighbours 1 Mn at 1.91 Å, 1 Zr at 2.09 Å, 2 Pr at 2.48–3.18 Å, 2 Sr at 2.60–3.20 Å
O ×1 at 0.7125 0.6645 0.4828; neighbours 1 Zr at 2.03 Å, 1 Mn at 2.19 Å, 2 Sr at 2.43–3.16 Å, 2 Pr at 2.59–3.04 Å
O ×1 at 0.2601 0.3675 0.5189; neighbours 1 Zr at 2.08 Å, 1 Mn at 2.27 Å, 2 Pr at 2.28–3.29 Å, 2 Sr at 2.83–2.86 Å
O ×1 at 0.8212 0.8037 0.1084; neighbours 1 Mn at 1.94 Å, 1 Zr at 2.08 Å, 2 Pr at 2.49–3.20 Å, 2 Sr at 2.56–3.25 Å
O ×1 at 0.1961 0.1733 0.8880; neighbours 1 Mn at 1.94 Å, 1 Zr at 2.10 Å, 2 Pr at 2.46–3.35 Å, 2 Sr at 2.56–3.14 Å
Volume 127.8 Å³ per formula unit, formation energy -32.72 eV per formula unit

---

### ZnPrMn2O6
Space group Pmn2_1 (No. 31), 20 atoms in the conventional cell
Cell: a = 7.529 Å, b = 5.328 Å, c = 5.202 Å
Pr ×2 at 0.5000 0.7115 0.0092; neighbours 12 O at 2.30–3.20 Å
Mn ×4 at 0.7495 0.2459 0.0001; neighbours 6 O at 1.89–1.99 Å
Zn ×2 at 0.5000 0.2085 0.4847; neighbours 4 O at 2.06–2.26 Å
O ×2 at 0.0000 0.2068 0.0743; neighbours 2 Mn at 1.94 Å, 1 Zn at 2.26 Å, 2 Pr at 2.30–2.97 Å
O ×4 at 0.7000 0.9713 0.2191; neighbours 2 Mn at 1.89 Å, 2 Pr at 2.32–3.20 Å
O ×4 at 0.3059 0.4461 0.3085; neighbours 2 Mn at 1.97 Å, 1 Zn at 2.14 Å, 2 Pr at 2.56–2.66 Å
O ×2 at 0.0000 0.7304 0.3762; neighbours 2 Mn at 1.99 Å, 1 Zn at 2.06 Å, 2 Pr at 2.45–3.05 Å
Volume 104.3 Å³ per formula unit, formation energy -23.55 eV per formula unit

---

### Mn2Pt2O5
Space group P1 (No. 1), 9 atoms in the conventional cell
Cell: a = 3.641 Å, b = 4.048 Å, c = 7.184 Å, α = 93.51 °, β = 91.15 °, γ = 94.67 °
Mn ×1 at 0.6526 0.4577 0.1939; neighbours 6 O at 1.81–2.60 Å, 1 Pt at 2.58 Å
Mn ×1 at 0.3187 0.5557 0.7231; neighbours 6 O at 1.83–2.60 Å
Pt ×1 at 0.9570 0.0019 0.0012; neighbours 4 O at 1.96–2.05 Å, 1 Mn at 2.58 Å
Pt ×1 at 0.9297 0.9972 0.4983; neighbours 4 O at 2.02–2.05 Å
O ×1 at 0.6827 0.9424 0.2434; neighbours 2 Mn at 1.97–2.15 Å, 2 Pt at 2.02–2.04 Å
O ×1 at 0.2070 0.0508 0.7507; neighbours 2 Pt at 2.05 Å, 2 Mn at 2.07 Å
O ×1 at 0.8960 0.4998 0.5387; neighbours 3 Mn at 2.00–2.60 Å, 2 Pt at 2.05 Å
O ×1 at 0.1576 0.4078 0.1549; neighbours 2 Mn at 1.81–1.89 Å, 1 Pt at 2.00 Å
O ×1 at 0.6989 0.5867 0.8958; neighbours 3 Mn at 1.83–2.60 Å, 1 Pt at 1.96 Å
Volume 105.3 Å³ per formula unit, formation energy -8.97 eV per formula unit

---

### Rb2Mn3O4
Space group C2/c (No. 15), 36 atoms in the conventional cell
Cell: a = 15.448 Å, b = 6.630 Å, c = 5.908 Å, β = 101.84 °
Rb ×8 at 0.6156 0.8777 0.4952; neighbours 7 O at 2.84–3.76 Å
Mn ×4 at 0.5000 0.5181 0.7500; neighbours 4 O at 2.06–2.10 Å
Mn ×8 at 0.6932 0.3830 0.5881; neighbours 4 O at 2.02–2.07 Å
O ×8 at 0.5606 0.3290 0.5432; neighbours 3 Mn at 2.04–2.10 Å, 4 Rb at 2.97–3.76 Å
O ×8 at 0.7392 0.6245 0.7839; neighbours 3 Mn at 2.02–2.07 Å, 3 Rb at 2.84–3.04 Å
Volume 148.1 Å³ per formula unit, formation energy -16.46 eV per formula unit

* * *

Crystal structures (±0.03 eV/atom)

### RbMnO4
Space group Pnma (No. 62), 24 atoms in the conventional cell
Cell: a = 9.422 Å, b = 5.604 Å, c = 7.558 Å
Rb ×4 at 0.8155 0.2500 0.3432; neighbours 12 O at 2.93–3.35 Å
Mn ×4 at 0.9404 0.2500 0.7983; neighbours 4 O at 1.61 Å
O ×8 at 0.0828 0.5154 0.3229; neighbours 1 Mn at 1.62 Å, 3 Rb at 2.93–3.00 Å
O ×4 at 0.3252 0.2500 0.5440; neighbours 1 Mn at 1.61 Å, 3 Rb at 2.93–3.21 Å
O ×4 at 0.5996 0.2500 0.6240; neighbours 1 Mn at 1.61 Å, 3 Rb at 2.94–3.35 Å
Volume 99.8 Å³ per formula unit, formation energy -1.461 eV/atom

---

### RbMnO2
Space group P-1 (No. 2), 24 atoms in the conventional cell
Cell: a = 6.529 Å, b = 7.632 Å, c = 8.469 Å, α = 77.25 °, β = 88.58 °, γ = 79.18 °
Rb ×2 at 0.1513 0.1130 0.1193; neighbours 6 O at 2.74–3.29 Å
Rb ×2 at 0.8292 0.8694 0.4740; neighbours 6 O at 2.77–3.24 Å
Rb ×2 at 0.0192 0.4549 0.7667; neighbours 6 O at 2.76–3.01 Å
Mn ×2 at 0.4167 0.6777 0.2157; neighbours 5 O at 1.89–2.29 Å
Mn ×2 at 0.5982 0.3274 0.4499; neighbours 5 O at 1.90–2.18 Å
Mn ×2 at 0.5957 0.3237 0.1170; neighbours 5 O at 1.89–2.22 Å
O ×2 at 0.2292 0.7785 0.3635; neighbours 2 Mn at 1.90 Å, 4 Rb at 2.77–3.24 Å
O ×2 at 0.7867 0.2360 0.2984; neighbours 2 Mn at 1.91 Å, 4 Rb at 2.83–3.07 Å
O ×2 at 0.2289 0.7709 0.0371; neighbours 2 Mn at 1.89 Å, 3 Rb at 2.74–2.83 Å
O ×2 at 0.6122 0.6180 0.3935; neighbours 3 Mn at 1.92–2.18 Å, 2 Rb at 2.76–2.79 Å
O ×2 at 0.3870 0.3808 0.9456; neighbours 3 Mn at 1.92–2.22 Å, 2 Rb at 2.77–2.91 Å
O ×2 at 0.6048 0.6259 0.7217; neighbours 3 Mn at 1.92–2.29 Å, 3 Rb at 2.77–3.29 Å
Volume 67.4 Å³ per formula unit, formation energy -1.949 eV/atom